## Crystal structures (calculated, ±0.05 eV/atom)

Mn6BiPO12
Space group I-4m2 (No. 119), 40 atoms in the conventional cell
Cell: a = 6.768 Å, c = 9.799 Å
Mn ×8 at 0.2533 0.2533 0.5000; neighbours 6 O at 1.93–2.35 Å
Mn ×4 at 0.5000 0.5000 0.7460; neighbours 6 O at 2.10–2.28 Å
Bi ×2 at 0.5000 0.0000 0.2500; neighbours 8 O at 2.40–2.45 Å
P ×2 at 0.0000 0.5000 0.2500; neighbours 4 O at 1.53 Å
O ×8 at 0.2769 0.5000 0.5975; neighbours 3 Mn at 1.93–2.10 Å, 1 Bi at 2.40 Å
O ×8 at 0.2181 0.0000 0.4066; neighbours 3 Mn at 1.96–2.16 Å, 1 Bi at 2.45 Å
O ×8 at 0.8140 0.5000 0.3385; neighbours 1 P at 1.53 Å, 3 Mn at 2.28–2.35 Å
Volume 224.4 Å³ per formula unit, formation energy -2.072 eV/atom

KBaP3O10
Space group P1 (No. 1), 60 atoms in the conventional cell
Cell: a = 7.289 Å, b = 7.345 Å, c = 18.303 Å, α = 90.00 °, β = 89.99 °, γ = 77.94 °
K ×1 at 0.3552 0.4143 0.7535; neighbours 10 O at 2.74–3.52 Å
K ×1 at 0.8550 0.9143 0.7461; neighbours 10 O at 2.74–3.52 Å
K ×1 at 0.6451 0.5860 0.2461; neighbours 10 O at 2.74–3.52 Å
K ×1 at 0.1448 0.0859 0.2535; neighbours 10 O at 2.74–3.52 Å
Ba ×1 at 0.1795 0.7610 0.9343; neighbours 8 O at 2.58–3.17 Å
Ba ×1 at 0.6800 0.2608 0.5652; neighbours 8 O at 2.58–3.17 Å
Ba ×1 at 0.8200 0.2396 0.0652; neighbours 8 O at 2.58–3.17 Å
Ba ×1 at 0.3204 0.7393 0.4343; neighbours 8 O at 2.58–3.17 Å
P ×1 at 0.2214 0.1148 0.6105; neighbours 4 O at 1.47–1.63 Å
P ×1 at 0.7211 0.6148 0.8891; neighbours 4 O at 1.47–1.63 Å
P ×1 at 0.7789 0.8855 0.3891; neighbours 4 O at 1.47–1.63 Å
P ×1 at 0.2786 0.3854 0.1105; neighbours 4 O at 1.47–1.63 Å
P ×1 at 0.3465 0.9093 0.7426; neighbours 4 O at 1.47–1.63 Å
P ×1 at 0.8468 0.4092 0.7569; neighbours 4 O at 1.47–1.63 Å
P ×1 at 0.6532 0.0912 0.2569; neighbours 4 O at 1.47–1.63 Å
P ×1 at 0.1536 0.5909 0.2427; neighbours 4 O at 1.47–1.63 Å
P ×1 at 0.0338 0.3014 0.8937; neighbours 4 O at 1.48–1.62 Å
P ×1 at 0.5338 0.8012 0.6059; neighbours 4 O at 1.48–1.62 Å
P ×1 at 0.9664 0.6992 0.1060; neighbours 4 O at 1.48–1.62 Å
P ×1 at 0.4662 0.1990 0.3937; neighbours 4 O at 1.48–1.62 Å
O ×1 at 0.1889 0.0277 0.6890; neighbours 2 P at 1.61 Å, 2 K at 2.92–3.52 Å
O ×1 at 0.6890 0.5276 0.8105; neighbours 2 P at 1.61 Å, 2 K at 2.92–3.51 Å
O ×1 at 0.8110 0.9727 0.3105; neighbours 2 P at 1.61 Å, 2 K at 2.92–3.51 Å
O ×1 at 0.3113 0.4725 0.1890; neighbours 2 P at 1.61 Å, 2 K at 2.92–3.52 Å
O ×1 at 0.3482 0.9326 0.5708; neighbours 2 P at 1.62 Å, 1 Ba at 2.90 Å
O ×1 at 0.8481 0.4327 0.9287; neighbours 2 P at 1.62 Å, 1 Ba at 2.90 Å
O ×1 at 0.6520 0.0676 0.4287; neighbours 2 P at 1.62 Å, 1 Ba at 2.90 Å
O ×1 at 0.1520 0.5677 0.0709; neighbours 2 P at 1.62 Å, 1 Ba at 2.90 Å
O ×1 at 0.4575 0.7562 0.6847; neighbours 2 P at 1.60–1.63 Å, 2 K at 3.04–3.52 Å
O ×1 at 0.9577 0.2561 0.8149; neighbours 2 P at 1.60–1.63 Å, 2 K at 3.04–3.52 Å
O ×1 at 0.5424 0.2442 0.3149; neighbours 2 P at 1.60–1.63 Å, 2 K at 3.04–3.52 Å
O ×1 at 0.0426 0.7441 0.1848; neighbours 2 P at 1.60–1.63 Å, 2 K at 3.04–3.52 Å
O ×1 at 0.0402 0.1542 0.5725; neighbours 1 P at 1.47 Å, 1 Ba at 2.58 Å
O ×1 at 0.5396 0.6536 0.9270; neighbours 1 P at 1.47 Å, 1 Ba at 2.58 Å
O ×1 at 0.9603 0.8465 0.4269; neighbours 1 P at 1.47 Å, 1 Ba at 2.58 Å
O ×1 at 0.4598 0.3458 0.0725; neighbours 1 P at 1.47 Å, 1 Ba at 2.58 Å
O ×1 at 0.3382 0.2561 0.6188; neighbours 1 P at 1.48 Å, 1 Ba at 2.68 Å, 1 K at 2.74 Å
O ×1 at 0.8375 0.7564 0.8810; neighbours 1 P at 1.48 Å, 1 Ba at 2.68 Å, 1 K at 2.74 Å
O ×1 at 0.6624 0.7440 0.3809; neighbours 1 P at 1.48 Å, 1 Ba at 2.68 Å, 1 K at 2.74 Å
O ×1 at 0.1616 0.2443 0.1188; neighbours 1 P at 1.48 Å, 1 Ba at 2.68 Å, 1 K at 2.74 Å
O ×1 at 0.4720 0.0262 0.7705; neighbours 1 P at 1.47 Å, 2 K at 2.78–2.82 Å
O ×1 at 0.9724 0.5260 0.7291; neighbours 1 P at 1.47 Å, 2 K at 2.78–2.82 Å
O ×1 at 0.5277 0.9744 0.2291; neighbours 1 P at 1.47 Å, 2 K at 2.78–2.82 Å
O ×1 at 0.0281 0.4740 0.2705; neighbours 1 P at 1.47 Å, 2 K at 2.78–2.82 Å
O ×1 at 0.2437 0.8058 0.7922; neighbours 1 P at 1.48 Å, 1 Ba at 2.67 Å, 2 K at 2.90 Å
O ×1 at 0.7441 0.3056 0.7074; neighbours 1 P at 1.48 Å, 1 Ba at 2.68 Å, 2 K at 2.90 Å
O ×1 at 0.7560 0.1948 0.2074; neighbours 1 P at 1.48 Å, 1 Ba at 2.68 Å, 2 K at 2.91 Å
O ×1 at 0.2565 0.6943 0.2922; neighbours 1 P at 1.48 Å, 1 Ba at 2.68 Å, 2 K at 2.90 Å
O ×1 at 0.0625 0.1296 0.9386; neighbours 1 P at 1.48 Å, 2 Ba at 2.66–2.92 Å
O ×1 at 0.5621 0.6293 0.5611; neighbours 1 P at 1.48 Å, 2 Ba at 2.66–2.92 Å
O ×1 at 0.9382 0.8711 0.0612; neighbours 1 P at 1.48 Å, 2 Ba at 2.66–2.92 Å
O ×1 at 0.4378 0.3707 0.4386; neighbours 1 P at 1.48 Å, 2 Ba at 2.66–2.92 Å
O ×1 at 0.6830 0.9089 0.6132; neighbours 1 P at 1.48 Å, 1 Ba at 2.72 Å, 1 K at 2.74 Å
O ×1 at 0.1828 0.4094 0.8864; neighbours 1 P at 1.48 Å, 1 Ba at 2.72 Å, 1 K at 2.74 Å
O ×1 at 0.3172 0.0911 0.3864; neighbours 1 P at 1.48 Å, 1 Ba at 2.72 Å, 1 K at 2.74 Å
O ×1 at 0.8171 0.5915 0.1131; neighbours 1 P at 1.48 Å, 1 Ba at 2.73 Å, 1 K at 2.74 Å
O ×1 at 0.4492 0.9623 0.0256; neighbours 1 O at 1.21 Å, 1 Ba at 3.17 Å
O ×1 at 0.9522 0.4728 0.4801; neighbours 1 O at 1.21 Å, 1 Ba at 3.17 Å
O ×1 at 0.5472 0.0231 0.9828; neighbours 1 O at 1.21 Å, 1 Ba at 3.17 Å
O ×1 at 0.0494 0.5337 0.5231; neighbours 1 O at 1.21 Å, 1 Ba at 3.17 Å
Volume 239.6 Å³ per formula unit, formation energy -2.557 eV/atom

H5TeO6
Space group P2_1/c (No. 14), 48 atoms in the conventional cell
Cell: a = 6.304 Å, b = 9.248 Å, c = 8.386 Å, β = 97.72 °
Te ×2 at 0.0000 0.0000 0.5000; neighbours 6 O at 1.90–1.92 Å
Te ×2 at 0.5000 0.0000 0.0000; neighbours 6 O at 1.90–1.94 Å
H ×4 at 0.7745 0.7144 0.9572; neighbours 1 O at 0.98 Å
H ×4 at 0.0354 0.8935 0.7743; neighbours 1 O at 0.97 Å
H ×4 at 0.3477 0.9057 0.6110; neighbours 1 O at 0.98 Å
H ×4 at 0.6771 0.9501 0.7619; neighbours 1 O at 0.99 Å
H ×4 at 0.7134 0.6600 0.6939; neighbours 1 O at 0.99 Å
O ×4 at 0.8391 0.8490 0.3830; neighbours 1 H at 0.98 Å, 1 Te at 1.92 Å
O ×4 at 0.9181 0.9314 0.6985; neighbours 1 H at 0.97 Å, 1 Te at 1.92 Å
O ×4 at 0.2446 0.6214 0.0177; neighbours 1 H at 0.98 Å, 1 Te at 1.90 Å
O ×4 at 0.2204 0.9075 0.9749; neighbours 1 Te at 1.94 Å
O ×4 at 0.5292 0.5603 0.2875; neighbours 1 H at 0.99 Å, 1 Te at 1.90 Å
O ×4 at 0.6555 0.6674 0.5780; neighbours 1 H at 0.99 Å, 1 Te at 1.90 Å
Volume 121.1 Å³ per formula unit, formation energy -0.891 eV/atom

Na4FeO4
Space group P-1 (No. 2), 18 atoms in the conventional cell
Cell: a = 5.715 Å, b = 5.721 Å, c = 8.176 Å, α = 72.23 °, β = 88.15 °, γ = 69.39 °
Na ×2 at 0.2132 0.5901 0.3692; neighbours 6 O at 2.32–2.89 Å
Na ×2 at 0.7412 0.2055 0.0182; neighbours 4 O at 2.27–2.34 Å
Na ×2 at 0.7239 0.0475 0.4322; neighbours 5 O at 2.30–2.41 Å
Na ×2 at 0.2336 0.2452 0.1664; neighbours 5 O at 2.32–2.79 Å
Fe ×2 at 0.2796 0.4086 0.7484; neighbours 4 O at 1.79 Å
O ×2 at 0.8968 0.7583 0.1069; neighbours 1 Fe at 1.80 Å, 5 Na at 2.27–2.79 Å
O ×2 at 0.9711 0.3115 0.3832; neighbours 1 Fe at 1.79 Å, 5 Na at 2.30–2.43 Å
O ×2 at 0.4740 0.5663 0.8000; neighbours 1 Fe at 1.79 Å, 5 Na at 2.32–2.36 Å
O ×2 at 0.4979 0.8308 0.3331; neighbours 1 Fe at 1.79 Å, 5 Na at 2.32–2.89 Å
Volume 118.7 Å³ per formula unit, formation energy -1.640 eV/atom

Ag2Cr3NbS8
Space group Pmc2_1 (No. 26), 28 atoms in the conventional cell
Cell: a = 3.457 Å, b = 11.952 Å, c = 11.841 Å
Nb ×2 at 0.5000 0.4654 0.8379; neighbours 6 S at 2.41–2.56 Å
Cr ×2 at 0.5000 0.8362 0.8997; neighbours 6 S at 2.36–2.53 Å
Cr ×2 at 0.0000 0.6817 0.1005; neighbours 6 S at 2.35–2.48 Å
Cr ×2 at 0.0000 0.0461 0.1598; neighbours 6 S at 2.38–2.53 Å
Ag ×2 at 0.0000 0.1499 0.8813; neighbours 7 S at 2.67–2.94 Å
Ag ×2 at 0.5000 0.3290 0.1387; neighbours 7 S at 2.55–2.93 Å
S ×2 at 0.0000 0.3723 0.9437; neighbours 2 Nb at 2.41 Å, 3 Ag at 2.76–2.93 Å
S ×2 at 0.5000 0.1330 0.0535; neighbours 2 Cr at 2.38 Å, 3 Ag at 2.55–2.68 Å
S ×2 at 0.5000 0.6335 0.9617; neighbours 3 Cr at 2.45–2.53 Å, 1 Nb at 2.49 Å
S ×2 at 0.0000 0.8729 0.0370; neighbours 4 Cr at 2.41–2.53 Å
S ×2 at 0.5000 0.0046 0.7925; neighbours 3 Cr at 2.38–2.41 Å, 2 Ag at 2.67 Å
S ×2 at 0.0000 0.4945 0.1908; neighbours 1 Cr at 2.48 Å, 2 Nb at 2.50 Å, 2 Ag at 2.70 Å
S ×2 at 0.0000 0.7895 0.7728; neighbours 3 Cr at 2.36–2.38 Å, 2 Ag at 2.74 Å
S ×2 at 0.5000 0.7200 0.2299; neighbours 2 Cr at 2.35 Å, 1 Nb at 2.56 Å, 2 Ag at 2.94 Å
Volume 244.6 Å³ per formula unit, formation energy -0.671 eV/atom

Mg13Al14
Space group Im-3m (No. 229), 54 atoms in the conventional cell
Cell: a = 10.144 Å
Mg ×2 at 0.0000 0.0000 0.0000; neighbours 14 Al at 3.02–3.07 Å
Mg ×24 at 0.0000 0.6564 0.6564; neighbours 6 Mg at 2.94–3.17 Å, 4 Al at 3.01 Å
Al ×16 at 0.3283 0.6717 0.3283; neighbours 4 Al at 2.75–2.80 Å, 4 Mg at 3.02 Å
Al ×12 at 0.5000 0.5000 0.1975; neighbours 4 Al at 2.80 Å, 5 Mg at 3.01–3.07 Å
Volume 521.8 Å³ per formula unit, formation energy 0.067 eV/atom

Sr4Ti3O10
Space group I4/mmm (No. 139), 34 atoms in the conventional cell
Cell: a = 3.887 Å, c = 28.013 Å
Sr ×4 at 0.0000 0.0000 0.5685; neighbours 12 O at 2.73–2.77 Å
Sr ×4 at 0.5000 0.5000 0.7977; neighbours 9 O at 2.48–2.76 Å
Ti ×2 at 0.0000 0.0000 0.0000; neighbours 6 O at 1.94 Å
Ti ×4 at 0.0000 0.0000 0.8600; neighbours 6 O at 1.94–1.98 Å
O ×8 at 0.5000 0.0000 0.6388; neighbours 2 Ti at 1.94 Å, 4 Sr at 2.63–2.77 Å
O ×4 at 0.0000 0.0000 0.7907; neighbours 1 Ti at 1.94 Å, 5 Sr at 2.48–2.76 Å
O ×4 at 0.0000 0.5000 0.5000; neighbours 2 Ti at 1.94 Å, 4 Sr at 2.73 Å
O ×4 at 0.5000 0.5000 0.5694; neighbours 2 Ti at 1.94–1.98 Å, 4 Sr at 2.75 Å
Volume 211.6 Å³ per formula unit, formation energy -3.444 eV/atom

EuB2H8
Space group P2_1/c (No. 14), 44 atoms in the conventional cell
Cell: a = 7.458 Å, b = 7.032 Å, c = 7.780 Å, β = 95.84 °
Eu ×4 at 0.7642 0.0731 0.6476; neighbours 14 H at 2.48–3.18 Å, 6 B at 2.93–2.98 Å
B ×4 at 0.4878 0.7278 0.1388; neighbours 4 H at 1.21 Å, 3 Eu at 2.95–2.98 Å
B ×4 at 0.9884 0.7588 0.0761; neighbours 4 H at 1.21–1.23 Å, 3 Eu at 2.93–2.97 Å
H ×4 at 0.5318 0.6699 0.0013; neighbours 1 B at 1.22 Å, 2 Eu at 2.48–2.61 Å
H ×4 at 0.3667 0.6280 0.1853; neighbours 1 B at 1.23 Å, 2 Eu at 2.70 Å
H ×4 at 0.6166 0.7205 0.2473; neighbours 1 B at 1.21 Å, 1 Eu at 2.50 Å
H ×4 at 0.4400 0.8920 0.1160; neighbours 1 B at 1.22 Å, 1 Eu at 2.52 Å
H ×4 at 0.0577 0.6133 0.1401; neighbours 1 B at 1.23 Å, 3 Eu at 2.56–2.98 Å
H ×4 at 0.8632 0.7203 0.9695; neighbours 1 B at 1.21 Å, 2 Eu at 2.63–3.18 Å
H ×4 at 0.9339 0.8547 0.1890; neighbours 1 B at 1.21 Å, 1 Eu at 2.52 Å
H ×4 at 0.1037 0.8469 0.0081; neighbours 1 B at 1.22 Å, 2 Eu at 2.53–2.81 Å
Volume 101.5 Å³ per formula unit, formation energy -0.387 eV/atom